# Crystal structures (computed, machine-learned potential, ±0.03 eV/atom)

### Rb2Mn2Mo3O12
Space group P2_13 (No. 198), 76 atoms in the conventional cell
Cell: a = 10.917 Å
Rb ×4 at 0.5503 0.9497 0.0503; neighbours 9 O at 3.07–3.62 Å
Rb ×4 at 0.6791 0.6791 0.6791; neighbours 9 O at 3.08–3.27 Å
Mn ×4 at 0.3884 0.6116 0.1116; neighbours 6 O at 2.15–2.17 Å
Mn ×4 at 0.8384 0.6616 0.3384; neighbours 6 O at 2.10–2.12 Å
Mo ×12 at 0.7026 0.6190 0.0277; neighbours 4 O at 1.75–1.77 Å
O ×12 at 0.7407 0.6038 0.1826; neighbours 1 Mo at 1.75 Å, 1 Mn at 2.10 Å, 1 Rb at 3.21 Å
O ×12 at 0.7991 0.7237 0.9500; neighbours 1 Mo at 1.77 Å, 1 Mn at 2.15 Å, 2 Rb at 3.27–3.33 Å
O ×12 at 0.5497 0.6715 0.0124; neighbours 1 Mo at 1.77 Å, 1 Mn at 2.17 Å, 1 Rb at 3.07 Å
O ×12 at 0.7280 0.4736 0.9614; neighbours 1 Mo at 1.77 Å, 1 Mn at 2.12 Å, 2 Rb at 3.08–3.62 Å
Volume 325.3 Å³ per formula unit, formation energy -2.146 eV/atom

### Sr2MnMoO6
Space group P2_1/c (No. 14), 20 atoms in the conventional cell
Cell: a = 5.633 Å, b = 5.639 Å, c = 9.740 Å, β = 125.25 °
Sr ×4 at 0.2538 0.5263 0.2495; neighbours 12 O at 2.51–3.27 Å
Mn ×2 at 0.0000 0.5000 0.5000; neighbours 6 O at 2.13 Å
Mo ×2 at 0.5000 0.5000 0.0000; neighbours 6 O at 1.91 Å
O ×4 at 0.2644 0.2057 0.5310; neighbours 1 Mo at 1.91 Å, 1 Mn at 2.13 Å, 4 Sr at 2.53–3.26 Å
O ×4 at 0.2031 0.9889 0.2637; neighbours 1 Mo at 1.91 Å, 1 Mn at 2.13 Å, 4 Sr at 2.51–3.14 Å
O ×4 at 0.6713 0.2684 0.4677; neighbours 1 Mo at 1.92 Å, 1 Mn at 2.14 Å, 4 Sr at 2.53–3.27 Å
Volume 126.3 Å³ per formula unit, formation energy -2.696 eV/atom

### Sr2MnMoO6
Space group P4_2/n (No. 86), 40 atoms in the conventional cell, origin choice 2
Cell: a = 7.915 Å, c = 8.053 Å
Sr ×2 at 0.2500 0.2500 0.7500; neighbours 12 O at 2.65–3.16 Å
Sr ×4 at 0.7500 0.2500 0.7593; neighbours 12 O at 2.56–3.21 Å
Sr ×2 at 0.7500 0.7500 0.7500; neighbours 12 O at 2.50–3.03 Å
Mn ×4 at 0.5000 0.0000 0.0000; neighbours 6 O at 2.12 Å
Mo ×4 at 0.5000 0.5000 0.0000; neighbours 6 O at 1.91 Å
O ×8 at 0.7365 0.5451 0.9861; neighbours 1 Mo at 1.91 Å, 1 Mn at 2.12 Å, 4 Sr at 2.50–3.21 Å
O ×8 at 0.9850 0.5126 0.2630; neighbours 1 Mo at 1.91 Å, 1 Mn at 2.12 Å, 4 Sr at 2.65–2.95 Å
O ×8 at 0.4536 0.7364 0.9875; neighbours 1 Mo at 1.91 Å, 1 Mn at 2.12 Å, 4 Sr at 2.56–3.16 Å
Volume 126.1 Å³ per formula unit, formation energy -2.693 eV/atom